Na3Zr2Si2PO12 polymorphs (calculated, machine-learned potential, ±13 kJ/mol)

A) C2, 264.5 Å³ per formula unit, relative energy 28.0 kJ/mol; a = 15.624 Å, b = 9.053 Å, c = 9.096 Å, β = 124.7 °
   Na: 6 to 8 O at 2.32–2.88 Å
   Zr: 6 O at 1.97–2.22 Å
   Si: 4 O at 1.61–1.63 Å
   P: 4 O at 1.52–1.54 Å
   O: 0 to 1 Si at 1.61–1.63 Å, 1 Zr at 1.97–2.22 Å, 0 to 3 Na at 2.32–2.88 Å, 0 to 1 P at 1.52–1.54 Å
B) C2/c, 268.3 Å³ per formula unit, relative energy 0.0 kJ/mol; a = 15.606 Å, b = 9.034 Å, c = 9.134 Å, β = 123.5 °
   Na: 6 to 8 O at 2.34–2.95 Å
   Zr: 6 O at 1.97–2.22 Å
   Si: 4 O at 1.62 Å
   P: 4 O at 1.53 Å
   O: 0 to 1 P at 1.53 Å, 1 Zr at 1.97–2.22 Å, 1 to 2 Na at 2.34–2.95 Å, 0 to 1 Si at 1.62 Å
C) P1, 269.2 Å³ per formula unit, relative energy 13.5 kJ/mol; a = 9.020 Å, b = 9.170 Å, c = 15.623 Å, α = 74.0 °, β = 89.9 °, γ = 61.3 °
   Na: 5 to 8 O at 2.29–3.04 Å
   Zr: 6 O at 1.97–2.23 Å
   Si: 4 O at 1.61–1.64 Å
   P: 4 O at 1.52–1.54 Å
   O: 0 to 1 P at 1.52–1.54 Å, 1 Zr at 1.97–2.23 Å, 0 to 2 Na at 2.29–3.04 Å, 0 to 1 Si at 1.61–1.64 Å
D) Cc, 263.1 Å³ per formula unit, relative energy 19.6 kJ/mol; a = 15.636 Å, b = 9.078 Å, c = 9.115 Å, β = 125.6 °
   Na: 6 to 8 O at 2.37–2.99 Å
   Zr: 6 O at 1.96–2.21 Å
   Si: 4 O at 1.61–1.63 Å
   P: 4 O at 1.53 Å
   O: 0 to 1 P at 1.53 Å, 1 Zr at 1.96–2.21 Å, 0 to 3 Na at 2.37–2.99 Å, 0 to 1 Si at 1.61–1.63 Å

* * *

Zr3Si polymorphs (±0.6 kcal/mol)

A) P6_3/mmc, 78.6 Å³ per formula unit, relative energy 21.9 kcal/mol; a = 6.078 Å, c = 4.913 Å
   Zr (0.344, 0.172, 0.750): 12 Zr at 2.94–4.24 Å, 4 Si at 2.99–3.04 Å
   Si (0.667, 0.333, 0.250): 12 Zr at 2.99–3.04 Å

B) P4_2/n, 81.3 Å³ per formula unit, relative energy 0.0 kcal/mol; a = 10.963 Å, c = 5.414 Å; origin choice 2
   Zr (0.667, 0.358, 0.281): 2 Si at 2.77–2.82 Å, 13 Zr at 2.99–4.16 Å
   Zr (0.611, 0.722, 0.473): 4 Si at 2.76–2.86 Å, 12 Zr at 3.10–4.16 Å
   Zr (0.571, 0.466, 0.760): 3 Si at 2.74–2.89 Å, 11 Zr at 3.04–4.09 Å
   Si (0.545, 0.708, 0.964): 9 Zr at 2.74–2.89 Å

* * *

Mg6ZrSi polymorphs (±7 meV/atom)

1) Amm2, 165.8 Å³ per formula unit, energy above the lowest 7 meV/atom; a = 4.823 Å, b = 6.371 Å, c = 10.790 Å
   Mg (0.500, 0.251, 0.081): 8 Mg at 3.00–3.20 Å, 2 Zr at 3.07–3.20 Å, 2 Si at 3.08 Å
   Mg (0.500, 0.500, 0.833): 10 Mg at 3.00–3.15 Å, 2 Zr at 3.19 Å
   Mg (0.000, 0.254, 0.916): 8 Mg at 3.00–3.23 Å, 1 Si at 3.01 Å, 2 Zr at 3.07 Å
   Mg (0.000, 0.500, 0.667): 10 Mg at 3.00–3.15 Å
   Zr (0.500, 0.500, 0.325): 2 Si at 2.87 Å, 10 Mg at 3.07–3.20 Å
   Si (0.000, 0.500, 0.181): 2 Zr at 2.87 Å, 6 Mg at 3.01–3.08 Å

2) Amm2, 164.5 Å³ per formula unit, energy above the lowest 0 meV/atom; a = 5.012 Å, b = 5.854 Å, c = 11.214 Å
   Mg (0.500, 0.250, 0.425): 8 Mg at 2.93–3.15 Å, 1 Si at 3.09 Å, 2 Zr at 3.13–3.19 Å
   Mg (0.000, 0.754, 0.077): 8 Mg at 2.88–3.26 Å, 2 Si at 3.09 Å, 2 Zr at 3.11 Å
   Mg (0.000, 0.000, 0.333): 10 Mg at 2.93–3.21 Å, 2 Zr at 3.05 Å
   Mg (0.000, 0.500, 0.316): 10 Mg at 2.93–3.26 Å, 2 Si at 3.00 Å
   Zr (0.500, 0.000, 0.178): 2 Si at 2.93 Å, 10 Mg at 3.05–3.19 Å
   Si (0.500, 0.500, 0.168): 2 Zr at 2.93 Å, 8 Mg at 3.00–3.09 Å

* * *

Mg14ZrSn polymorphs

A) P-6m2, 358.6 Å³ per formula unit, energy above the lowest 14 meV/atom; a = 6.363 Å, c = 10.227 Å
   Mg: 10 to 12 Mg at 3.10–3.27 Å, 0 to 2 Zr at 3.12–3.18 Å, 0 to 2 Sn at 3.13–3.18 Å
   Zr: 12 Mg at 3.12–3.18 Å
   Sn: 12 Mg at 3.13–3.18 Å
B) Amm2, 356.9 Å³ per formula unit, energy above the lowest 0 meV/atom; a = 10.325 Å, b = 6.222 Å, c = 11.111 Å
   Mg: 8 to 12 Mg at 3.06–3.22 Å, 0 to 2 Sn at 3.16–3.20 Å, 0 to 2 Zr at 3.14–3.20 Å
   Zr: 2 Sn at 3.11 Å, 10 Mg at 3.14–3.20 Å
   Sn: 2 Zr at 3.11 Å, 10 Mg at 3.16–3.20 Å

* * *

Relaxed crystal structures (±5 kJ/mol per atom)

ZrCo2Sn
Space group Fm-3m (No. 225), 16 atoms in the conventional cell
Cell: a = 6.246 Å
Zr ×4 at 0.5000 0.0000 0.0000
Co ×8 at 0.7500 0.7500 0.7500
Sn ×4 at 0.0000 0.0000 0.0000
Volume 60.9 Å³ per formula unit, formation energy -192 kJ/mol

---

Rb2AgAu3I8
Space group C2/c (No. 15), 56 atoms in the conventional cell
Cell: a = 13.204 Å, b = 7.440 Å, c = 20.801 Å, β = 101.29 °
Rb ×8 at 0.2057 0.5313 0.5962
Ag ×4 at 0.0000 0.9761 0.2500
Au ×8 at 0.0982 0.5044 0.8001
Au ×4 at 0.5000 0.5000 0.0000
I ×8 at 0.1759 0.7606 0.2467
I ×8 at 0.3063 0.4660 0.4387
I ×8 at 0.0335 0.2244 0.3571
I ×8 at 0.4517 0.7840 0.5636
Volume 501.0 Å³ per formula unit, formation energy -769 kJ/mol

---

Fe7O9
Space group P1 (No. 1), 48 atoms in the conventional cell
Cell: a = 8.098 Å, b = 8.590 Å, c = 8.660 Å, α = 88.34 °, β = 89.66 °, γ = 88.28 °
Fe ×1 at 0.0328 0.5344 0.4784
Fe ×1 at 0.8843 0.8678 0.3553
Fe ×1 at 0.8654 0.0757 0.6854
Fe ×1 at 0.8628 0.3682 0.9153
Fe ×1 at 0.7664 0.2386 0.2732
Fe ×1 at 0.7310 0.7270 0.7183
Fe ×1 at 0.6353 0.8196 0.0728
Fe ×1 at 0.6333 0.5901 0.3621
Fe ×1 at 0.5837 0.3774 0.6437
Fe ×1 at 0.5408 0.0506 0.4891
Fe ×1 at 0.5218 0.4587 0.0272
Fe ×1 at 0.3783 0.1242 0.1189
Fe ×1 at 0.3747 0.9272 0.8238
Fe ×1 at 0.3678 0.3750 0.3751
Fe ×1 at 0.3496 0.7021 0.5748
Fe ×1 at 0.2605 0.7654 0.2273
Fe ×1 at 0.2135 0.2628 0.7545
Fe ×1 at 0.1456 0.1156 0.4180
Fe ×1 at 0.1187 0.4208 0.1338
Fe ×1 at 0.0972 0.6366 0.8588
Fe ×1 at 0.9910 0.9599 0.9795
O ×1 at 0.8690 0.6025 0.8450
O ×1 at 0.8924 0.3541 0.1309
O ×1 at 0.8959 0.1438 0.8877
O ×1 at 0.8399 0.8794 0.5994
O ×1 at 0.8543 0.6499 0.3869
O ×1 at 0.8467 0.8742 0.1265
O ×1 at 0.6363 0.3893 0.8549
O ×1 at 0.6598 0.1665 0.6319
O ×1 at 0.6195 0.3714 0.3945
O ×1 at 0.6155 0.6152 0.1427
O ×1 at 0.5884 0.8305 0.8609
O ×1 at 0.5922 0.6066 0.5947
O ×1 at 0.7177 0.0348 0.3459
O ×1 at 0.3586 0.3492 0.6070
O ×1 at 0.4189 0.8987 0.1316
O ×1 at 0.3774 0.6150 0.3607
O ×1 at 0.4079 0.9147 0.6056
O ×1 at 0.3373 0.1304 0.8914
O ×1 at 0.3535 0.3532 0.1359
O ×1 at 0.3784 0.1414 0.3530
O ×1 at 0.1479 0.6176 0.6440
O ×1 at 0.1623 0.8514 0.8687
O ×1 at 0.1506 0.6344 0.0934
O ×1 at 0.1237 0.3667 0.3580
O ×1 at 0.0645 0.1663 0.6190
O ×1 at 0.1140 0.9065 0.3364
O ×1 at 0.1107 0.4007 0.8959
Volume 200.6 Å³ per formula unit, formation energy -2233 kJ/mol

---

K6Bi6O19
Space group P1 (No. 1), 31 atoms in the conventional cell
Cell: a = 8.394 Å, b = 8.595 Å, c = 8.771 Å, α = 110.11 °, β = 108.52 °, γ = 107.99 °
K ×1 at 0.3067 0.2984 0.2935
K ×1 at 0.0314 0.0493 0.7396
K ×1 at 0.0018 0.6078 0.9840
K ×1 at 0.5937 0.0118 0.0052
K ×1 at 0.6681 0.6787 0.6493
K ×1 at 0.0134 0.9975 0.3557
Bi ×1 at 0.1712 0.6689 0.5007
Bi ×1 at 0.8479 0.3504 0.4995
Bi ×1 at 0.6770 0.5028 0.1607
Bi ×1 at 0.3421 0.5129 0.8373
Bi ×1 at 0.5105 0.8524 0.3389
Bi ×1 at 0.5102 0.1673 0.6627
O ×1 at 0.7891 0.8077 0.0073
O ×1 at 0.6593 0.6244 0.9656
O ×1 at 0.3820 0.3858 0.0030
O ×1 at 0.6502 0.0031 0.6325
O ×1 at 0.3624 0.0074 0.3682
O ×1 at 0.0250 0.3715 0.3764
O ×1 at 0.9919 0.6460 0.6252
O ×1 at 0.6935 0.7356 0.3642
O ×1 at 0.3384 0.2948 0.6295
O ×1 at 0.6823 0.3002 0.9450
O ×1 at 0.3677 0.7402 0.0550
O ×1 at 0.3186 0.6347 0.3504
O ×1 at 0.6981 0.3786 0.6425
O ×1 at 0.7303 0.0657 0.3499
O ×1 at 0.2885 0.9586 0.6596
O ×1 at 0.9664 0.6586 0.2796
O ×1 at 0.0544 0.3610 0.7265
O ×1 at 0.3821 0.6713 0.7108
O ×1 at 0.6309 0.3416 0.2818
Volume 497.5 Å³ per formula unit, formation energy -3535 kJ/mol

---

Ba4Ga4SnSe12
Space group P-42_1c (No. 114), 42 atoms in the conventional cell
Cell: a = 13.599 Å, c = 6.452 Å
Ba ×8 at 0.6936 0.9794 0.0463
Ga ×8 at 0.6433 0.2563 0.0508
Sn ×2 at 0.0000 0.0000 0.5000
Se ×8 at 0.9080 0.8956 0.2417
Se ×8 at 0.7947 0.1955 0.2040
Se ×8 at 0.4862 0.8584 0.0440
Volume 596.6 Å³ per formula unit, formation energy -2861 kJ/mol

---

BaAgBi
Space group P6_3/mmc (No. 194), 6 atoms in the conventional cell
Cell: a = 5.733 Å, c = 6.881 Å
Ba ×2 at 0.6667 0.3333 0.7500
Ag ×2 at 0.0000 0.0000 0.5000
Bi ×2 at 0.6667 0.3333 0.2500
Volume 97.9 Å³ per formula unit, formation energy -117 kJ/mol

* * *

Zr3Sn polymorphs (±3 kJ/mol)

a) Pm-3n, 87.3 Å³ per formula unit, energy above the lowest 2.9 kJ/mol
   Zr: 10 Zr at 2.80–3.42 Å, 4 Sn at 3.12 Å
   Sn: 12 Zr at 3.12 Å
b) I4/mmm, 88.1 Å³ per formula unit, energy above the lowest 7.5 kJ/mol
   Zr: 4 Sn at 3.05 Å, 12 Zr at 3.20–4.32 Å
   Zr: 12 Zr at 3.05–4.32 Å, 4 Sn at 3.20 Å
   Sn: 12 Zr at 3.05–3.20 Å
c) P6_3/mmc, 87.2 Å³ per formula unit, energy above the lowest 0.0 kJ/mol
   Zr: 8 Zr at 3.11–3.16 Å, 4 Sn at 3.13 Å
   Sn: 12 Zr at 3.13 Å
d) Pmmn, 87.6 Å³ per formula unit, energy above the lowest 5.4 kJ/mol
   Zr: 12 Zr at 3.03–4.30 Å, 4 Sn at 3.14–3.29 Å
   Zr: 4 Sn at 3.04–3.06 Å, 12 Zr at 3.15–4.25 Å
   Sn: 12 Zr at 3.04–3.29 Å

* * *

Isostructural Zr5Sn3G, G = N, P and As, P6_3/mcm (No. 193) (±1.2 kcal/mol per atom)

compound,a (Å),c (Å),G–Zr distance (Å),formation energy (kcal/mol)
Zr5Sn3N,8.359,5.750,2.35,-206
Zr5Sn3P,8.519,5.906,2.60,-202
Zr5Sn3As,8.588,5.901,2.69,-190

* * *

ZrSn3 polymorphs (±3 kJ/mol)

a) I4/mmm, 92.9 Å³ per formula unit, relative energy 0.0 kJ/mol; a = 4.300 Å, c = 10.055 Å
   Zr (0.000, 0.000, 0.000): 12 Sn at 3.04–3.31 Å, 4 Zr at 4.30 Å
   Sn (0.500, 0.500, 0.000): 4 Zr at 3.04 Å, 8 Sn at 3.31 Å
   Sn (0.000, 0.500, 0.750): 8 Sn at 3.04–3.31 Å, 4 Zr at 3.31 Å
b) Fm-3m, 97.8 Å³ per formula unit, relative energy 124.5 kJ/mol; a = 7.314 Å
   Zr (0.000, 0.500, 0.000): 14 Sn at 3.17–3.66 Å
   Sn (0.000, 0.000, 0.000): 8 Sn at 3.17 Å, 6 Zr at 3.66 Å
   Sn (0.250, 0.250, 0.750): 4 Sn at 3.17 Å, 4 Zr at 3.17 Å

* * *

Relaxed crystal structure (±0.03 eV per atom)

### Na2ZrSnSiP2O12
Space group P1 (No. 1), 114 atoms in the conventional cell
Cell: a = 8.827 Å, b = 8.835 Å, c = 22.245 Å, α = 89.87 °, β = 89.74 °, γ = 60.25 °
Na: neighbours 6 to 8 O at 2.29–3.04 Å
Zr: neighbours 6 O at 1.95–2.18 Å
Si: neighbours 4 O at 1.60–1.64 Å
Sn: neighbours 6 O at 1.93–2.12 Å
P: neighbours 4 O at 1.51–1.54 Å
O: neighbours 0 to 1 P at 1.51–1.54 Å, 0 to 1 Zr at 1.95–2.18 Å, 0 to 2 Na at 2.29–3.04 Å, 0 to 1 Si at 1.60–1.64 Å, 0 to 1 Sn at 1.93–2.12 Å
Volume 251.0 Å³ per formula unit, formation energy −52.37 eV per formula unit

* * *

Relaxed crystal structures (±5 kJ/mol per atom)

Zr4Sn3
Space group P-1 (No. 2), 14 atoms in the conventional cell
Cell: a = 5.617 Å, b = 8.218 Å, c = 8.237 Å, α = 60.68 °, β = 74.69 °, γ = 80.10 °
Zr ×2 at 0.2920 0.3620 0.5883; neighbours 5 Sn at 2.95–3.14 Å, 9 Zr at 3.08–4.18 Å
Zr ×2 at 0.7341 0.8975 0.5870; neighbours 5 Sn at 2.99–3.21 Å, 9 Zr at 3.14–4.34 Å
Zr ×2 at 0.2228 0.6680 0.7305; neighbours 4 Sn at 2.92–3.07 Å, 9 Zr at 3.15–4.25 Å
Zr ×2 at 0.7116 0.4439 0.8579; neighbours 5 Sn at 2.98–3.21 Å, 9 Zr at 3.15–4.34 Å
Sn ×2 at 0.8133 0.2090 0.6610; neighbours 7 Zr at 2.92–3.14 Å, 2 Sn at 3.30–3.47 Å
Sn ×2 at 0.2857 0.9562 0.8490; neighbours 5 Zr at 2.95–3.21 Å, 5 Sn at 3.24–3.47 Å
Sn ×2 at 0.2129 0.2673 0.0047; neighbours 7 Zr at 2.94–3.21 Å, 3 Sn at 3.24–3.31 Å
Volume 159.7 Å³ per formula unit, formation energy -269 kJ/mol

Zr10Sn7
Space group P-31m (No. 162), 17 atoms in the conventional cell
Cell: a = 8.584 Å, c = 5.887 Å
Zr ×2 at 0.3333 0.6667 0.5000; neighbours 8 Zr at 2.94–3.56 Å, 6 Sn at 3.02 Å
Zr ×2 at 0.6667 0.3333 0.0000; neighbours 8 Zr at 2.94–3.46 Å, 6 Sn at 3.06 Å
Zr ×6 at 0.7325 0.0000 0.2300; neighbours 6 Sn at 2.79–3.18 Å, 10 Zr at 3.46–3.98 Å
Sn ×6 at 0.3869 0.0000 0.2580; neighbours 9 Zr at 2.95–3.18 Å, 1 Sn at 3.45 Å
Sn ×1 at 0.0000 0.0000 0.5000; neighbours 6 Zr at 2.79 Å
Volume 375.6 Å³ per formula unit, formation energy -1153 kJ/mol

ZrSn3
Space group Fm-3m (No. 225), 16 atoms in the conventional cell
Cell: a = 7.314 Å
Zr ×4 at 0.0000 0.5000 0.0000; neighbours 14 Sn at 3.17–3.66 Å
Sn ×4 at 0.0000 0.0000 0.0000; neighbours 8 Sn at 3.17 Å, 6 Zr at 3.66 Å
Sn ×8 at 0.2500 0.2500 0.7500; neighbours 4 Sn at 3.17 Å, 4 Zr at 3.17 Å
Volume 97.8 Å³ per formula unit, formation energy 45 kJ/mol
Same arrangement of atoms: MoSb3, SrMg3, Be3Cu, Mo3I

ZrSn
Space group Pmc2_1 (No. 26), 12 atoms in the conventional cell
Cell: a = 5.127 Å, b = 9.477 Å, c = 5.546 Å
Zr ×2 at 0.5000 0.2366 0.9510; neighbours 7 Sn at 2.98–3.28 Å, 7 Zr at 3.05–4.27 Å
Zr ×2 at 0.5000 0.5590 0.0267; neighbours 9 Zr at 2.99–4.18 Å, 5 Sn at 3.09–3.18 Å
Zr ×2 at 0.0000 0.2614 0.3370; neighbours 8 Sn at 3.00–3.67 Å, 8 Zr at 3.25–4.27 Å
Sn ×2 at 0.5000 0.8906 0.9418; neighbours 6 Zr at 2.98–3.28 Å, 4 Sn at 3.06–3.46 Å
Sn ×2 at 0.0000 0.9332 0.4086; neighbours 5 Zr at 3.01–3.67 Å, 5 Sn at 3.05–3.29 Å
Sn ×2 at 0.0000 0.5891 0.3350; neighbours 9 Zr at 3.09–3.12 Å, 3 Sn at 3.25–3.29 Å
Volume 44.9 Å³ per formula unit, formation energy -73 kJ/mol

ZrSn
Space group Pmmn (No. 59), 16 atoms in the conventional cell, origin choice 2
Cell: a = 5.215 Å, b = 12.806 Å, c = 5.472 Å
Zr ×4 at 0.7500 0.8665 0.8395; neighbours 7 Sn at 2.97–3.21 Å, 5 Zr at 2.98–3.33 Å
Zr ×4 at 0.7500 0.9908 0.3391; neighbours 6 Sn at 2.99–3.34 Å, 6 Zr at 3.16–3.33 Å
Sn ×2 at 0.7500 0.7500 0.3367; neighbours 6 Zr at 3.08–3.13 Å, 6 Sn at 3.38–3.39 Å
Sn ×4 at 0.7500 0.0983 0.8285; neighbours 7 Zr at 2.97–3.21 Å, 3 Sn at 3.09–3.38 Å
Sn ×2 at 0.7500 0.2500 0.2666; neighbours 6 Zr at 3.06–3.34 Å, 4 Sn at 3.09–3.39 Å
Volume 45.7 Å³ per formula unit, formation energy -68 kJ/mol

ZrSn
Space group Cmmm (No. 65), 4 atoms in the conventional cell
Cell: a = 4.161 Å, b = 5.019 Å, c = 4.204 Å
Zr ×2 at 0.0000 0.5000 0.0000; neighbours 8 Sn at 2.96–3.27 Å, 8 Zr at 3.26–4.20 Å
Sn ×2 at 0.5000 0.5000 0.5000; neighbours 8 Zr at 2.96–3.27 Å, 4 Sn at 3.26 Å
Volume 43.9 Å³ per formula unit, formation energy -104 kJ/mol

ZrSn
Space group P2_1/m (No. 11), 12 atoms in the conventional cell
Cell: a = 7.711 Å, b = 4.529 Å, c = 8.469 Å, β = 111.27 °
Zr ×2 at 0.3487 0.7500 0.4702; neighbours 6 Sn at 2.96–3.35 Å, 6 Zr at 3.16–3.57 Å
Zr ×2 at 0.0148 0.2500 0.8709; neighbours 7 Sn at 2.97–3.19 Å, 7 Zr at 3.08–4.37 Å
Zr ×2 at 0.9652 0.2500 0.3690; neighbours 5 Sn at 3.01–3.13 Å, 9 Zr at 3.08–4.37 Å
Sn ×2 at 0.3200 0.7500 0.9916; neighbours 5 Sn at 3.04–3.36 Å, 4 Zr at 3.05–3.19 Å
Sn ×2 at 0.7265 0.7500 0.7703; neighbours 7 Zr at 2.96–3.09 Å, 2 Sn at 3.14 Å
Sn ×2 at 0.6795 0.7500 0.3006; neighbours 7 Zr at 3.04–3.35 Å, 3 Sn at 3.04–3.36 Å
Volume 45.9 Å³ per formula unit, formation energy -72 kJ/mol

Zr3Sn
Space group I4/mmm (No. 139), 8 atoms in the conventional cell
Cell: a = 4.320 Å, c = 9.439 Å
Zr ×2 at 0.5000 0.5000 0.0000; neighbours 4 Sn at 3.05 Å, 12 Zr at 3.20–4.32 Å
Zr ×4 at 0.5000 0.0000 0.2500; neighbours 12 Zr at 3.05–4.32 Å, 4 Sn at 3.20 Å
Sn ×2 at 0.0000 0.0000 0.0000; neighbours 12 Zr at 3.05–3.20 Å
Volume 88.1 Å³ per formula unit, formation energy -160 kJ/mol
Same arrangement of atoms: V3Cu